V–F compounds (calculated, from a machine-learned potential, ±3 kJ/mol per atom of the compound)

compound: VF2, VF3, V2F7, VF4, VF5
F per V: 2.00, 3.00, 3.50, 4.00, 5.00
formation energy per V (kJ/mol): -852, -1222, -1301, -1387, -1508
formation energy per F (kJ/mol): -426, -407, -372, -347, -302

2 VF2 + F2 -> 2 VF3: -741 ± 15 kJ/mol, or -371 per F
4 VF3 + F2 → 2 V2F7: -314 ± 30 kJ/mol, or -157 per F
2 V2F7 + F2 → 4 VF4: -345 ± 40 kJ/mol, or -173 per F
2 VF4 + F2 → 2 VF5: -242 ± 20 kJ/mol, or -121 per F

---

V–N compounds (±1.2 kcal/mol per atom of the compound)

V8N: N per V 0.12; formation energy per V -9 kcal/mol; formation energy per N -71 kcal/mol. V2N: N per V 0.50; formation energy per V -34 kcal/mol; formation energy per N -69 kcal/mol. VN: N per V 1.00; formation energy per V -55 kcal/mol; formation energy per N -55 kcal/mol.

2 V8N + 3 N2 → 8 V2N: -409 ± 50 kcal/mol, or -68 per N
2 V2N + N2 -> 4 VN: -82 ± 15 kcal/mol, or -41 per N

---

V–Br compounds (±0.03 eV per atom of the compound)

compound  Br per V  formation energy per V (eV)  formation energy per Br (eV)
VBr2      2.00      -3.57                        -1.78
VBr3      3.00      -3.82                        -1.27

2 VBr2 + Br2 → 2 VBr3: -0.50 ± 0.16 eV, or -0.25 per Br

---

V–Te compounds (±3 kJ/mol per atom of the compound)

compound  Te per V  formation energy per V (kJ/mol)  formation energy per Te (kJ/mol)
V5Te4     0.80      -77                              -96
V3Te4     1.33      -106                             -80
V5Te8     1.60      -115                             -72
VTe2      2.00      -126                             -63

5 V3Te4 + 4 Te → 3 V5Te8: -139 ± 140 kJ/mol, or -35 per Te
V5Te8 + 2 Te → 5 VTe2: -50 ± 60 kJ/mol, or -25 per Te

---

V–Cl compounds (±0.03 eV per atom of the compound)

compound,Cl per V,formation energy per V (eV),formation energy per Cl (eV)
VCl2,2.00,-4.82,-2.41
VCl3,3.00,-6.12,-2.04
VCl4,4.00,-6.19,-1.55
VCl5,5.00,-6.21,-1.24

2 VCl3 + Cl2 -> 2 VCl4: -0.15 ± 0.2 eV, or -0.08 per Cl
2 VCl4 + Cl2 → 2 VCl5: -0.03 ± 0.2 eV, or -0.02 per Cl

---

W–Cl compounds (±0.7 kcal/mol per atom of the compound)

{"compound": "WCl2", "Cl per W": "2.00", "formation energy per W (kcal/mol)": "−58", "formation energy per Cl (kcal/mol)": "−29"}
{"compound": "WCl3", "Cl per W": "3.00", "formation energy per W (kcal/mol)": "−84", "formation energy per Cl (kcal/mol)": "−28"}
{"compound": "WCl4", "Cl per W": "4.00", "formation energy per W (kcal/mol)": "−112", "formation energy per Cl (kcal/mol)": "−28"}
{"compound": "WCl5", "Cl per W": "5.00", "formation energy per W (kcal/mol)": "−128", "formation energy per Cl (kcal/mol)": "−26"}
{"compound": "WCl6", "Cl per W": "6.00", "formation energy per W (kcal/mol)": "−147", "formation energy per Cl (kcal/mol)": "−24"}

2 WCl2 + Cl2 -> 2 WCl3: −52 ± 4 kcal/mol, or −26 per Cl
2 WCl3 + Cl2 → 2 WCl4: −54 ± 5 kcal/mol, or −27 per Cl
2 WCl4 + Cl2 → 2 WCl5: −34 ± 5 kcal/mol, or −17 per Cl
2 WCl5 + Cl2 → 2 WCl6: −36 ± 6 kcal/mol, or −18 per Cl